# Relaxed crystal structures (computed, ±0.03 eV per atom)

Ca5Ge3O11
Space group P-1 (No. 2), 38 atoms in the conventional cell
Cell: a = 6.936 Å, b = 6.967 Å, c = 10.982 Å, α = 85.45 °, β = 84.55 °, γ = 77.51 °
Ca ×2 at 0.0027 0.0336 0.2434
Ca ×2 at 0.0738 0.4504 0.7534
Ca ×2 at 0.4587 0.0950 0.7675
Ca ×2 at 0.2884 0.7009 0.0048
Ca ×2 at 0.3168 0.6734 0.4922
Ge ×2 at 0.2059 0.2139 0.0156
Ge ×2 at 0.1952 0.1827 0.4634
Ge ×2 at 0.4558 0.4258 0.2679
O ×2 at 0.1656 0.1577 0.6209
O ×2 at 0.1310 0.1533 0.8766
O ×2 at 0.3674 0.3399 0.4233
O ×2 at 0.6022 0.2215 0.2044
O ×2 at 0.0239 0.7114 0.6049
O ×2 at 0.2495 0.5777 0.2125
O ×2 at 0.7169 0.0335 0.6127
O ×2 at 0.0099 0.6854 0.8949
O ×2 at 0.7073 0.0055 0.8978
O ×2 at 0.3737 0.3608 0.9624
O ×2 at 0.4073 0.4282 0.6689
Volume 257.4 Å³ per formula unit, formation energy -54.26 eV per formula unit

---

CaGeO3
Space group C2/c (No. 15), 60 atoms in the conventional cell
Cell: a = 11.930 Å, b = 6.911 Å, c = 10.915 Å, β = 110.74 °
Ca ×4 at 0.7500 0.7500 0.5000
Ca ×8 at 0.9144 0.2450 0.5008
Ge ×8 at 0.8658 0.4473 0.7549
Ge ×4 at 0.0000 0.8536 0.7500
O ×8 at 0.7670 0.3986 0.6021
O ×8 at 0.8753 0.4046 0.9130
O ×8 at 0.8783 0.7042 0.7518
O ×8 at 0.9467 0.9461 0.5958
O ×4 at 0.0000 0.3388 0.7500
Volume 70.1 Å³ per formula unit, formation energy -13.21 eV per formula unit

---

Ca4Ge3O11
Space group Ama2 (No. 40), 144 atoms in the conventional cell
Cell: a = 21.144 Å, b = 10.139 Å, c = 9.545 Å
Ca ×4 at 0.2500 0.6206 0.6874
Ca ×4 at 0.2500 0.8329 0.9708
Ca ×4 at 0.5000 0.5000 0.1884
Ca ×4 at 0.5000 0.5000 0.7880
Ca ×8 at 0.3624 0.5794 0.9756
Ca ×8 at 0.6485 0.3897 0.3347
Ge ×8 at 0.4954 0.2075 0.9971
Ge ×8 at 0.6256 0.6068 0.6469
Ge ×8 at 0.3744 0.2860 0.1769
O ×8 at 0.5272 0.3646 0.9872
O ×8 at 0.3241 0.2347 0.0322
O ×8 at 0.5533 0.0943 0.0545
O ×8 at 0.6659 0.2556 0.1334
O ×4 at 0.2500 0.5157 0.3156
O ×8 at 0.5416 0.3524 0.3514
O ×4 at 0.2500 0.5445 0.9259
O ×8 at 0.6773 0.4965 0.5582
O ×8 at 0.4455 0.1988 0.1524
O ×8 at 0.3288 0.7377 0.8175
O ×8 at 0.3890 0.4526 0.1699
O ×8 at 0.6057 0.5618 0.8138
Volume 255.8 Å³ per formula unit, formation energy -44.33 eV per formula unit

---

CaGeO3
Space group P-1 (No. 2), 30 atoms in the conventional cell
Cell: a = 7.279 Å, b = 7.522 Å, c = 8.107 Å, α = 103.48 °, β = 94.74 °, γ = 90.12 °
Ca ×2 at 0.9699 0.2468 0.9882
Ca ×2 at 0.2618 0.9268 0.7092
Ca ×2 at 0.2589 0.4267 0.7077
Ge ×2 at 0.2232 0.0549 0.3218
Ge ×2 at 0.2259 0.6071 0.3186
Ge ×2 at 0.4467 0.2743 0.0949
O ×2 at 0.7383 0.1802 0.7289
O ×2 at 0.7691 0.3725 0.4679
O ×2 at 0.7738 0.8631 0.4627
O ×2 at 0.5816 0.8707 0.7625
O ×2 at 0.9732 0.9278 0.8080
O ×2 at 0.5793 0.5037 0.7733
O ×2 at 0.6832 0.2713 0.0955
O ×2 at 0.2894 0.2265 0.9195
O ×2 at 0.0286 0.5250 0.1888
Volume 71.7 Å³ per formula unit, formation energy -13.35 eV per formula unit

---

CaGeO3
Space group I4_1/a (No. 88), 160 atoms in the conventional cell, origin choice 2
Cell: a = 12.468 Å, c = 12.311 Å
Ca ×16 at 0.3755 0.4970 0.2528
Ca ×8 at 0.2500 0.2500 0.2500
Ca ×8 at 0.5000 0.2500 0.1269
Ge ×16 at 0.2351 0.3766 0.5072
Ge ×8 at 0.5000 0.0000 0.0000
Ge ×4 at 0.5000 0.2500 0.8750
Ge ×4 at 0.0000 0.2500 0.1250
O ×16 at 0.4322 0.6668 0.5331
O ×16 at 0.8967 0.7094 0.2848
O ×16 at 0.8169 0.2195 0.4211
O ×16 at 0.6388 0.9735 0.0563
O ×16 at 0.3281 0.9616 0.5505
O ×16 at 0.5427 0.4571 0.1391
Volume 59.8 Å³ per formula unit, formation energy -13.41 eV per formula unit

---

Ca2GeO4
Space group P-3m1 (No. 164), 14 atoms in the conventional cell
Cell: a = 5.704 Å, c = 6.809 Å
Ca ×2 at 0.6667 0.3333 0.3658
Ca ×1 at 0.0000 0.0000 0.5000
Ca ×1 at 0.0000 0.0000 0.0000
Ge ×2 at 0.6667 0.3333 0.8113
O ×2 at 0.6667 0.3333 0.0597
O ×6 at 0.3464 0.1732 0.7026
Volume 95.9 Å³ per formula unit, formation energy -19.22 eV per formula unit

---

Ca6Ge2O
Space group Fm-3m (No. 225), 36 atoms in the conventional cell
Cell: a = 9.565 Å
Ca ×24 at 0.5000 0.7464 0.0000
Ge ×8 at 0.7500 0.7500 0.7500
O ×4 at 0.0000 0.0000 0.0000
Volume 218.8 Å³ per formula unit, formation energy -9.62 eV per formula unit

---

CaGeO3
Space group R-3 (No. 148), 30 atoms in the conventional cell
Cell: a = 5.127 Å, c = 15.061 Å
Ca ×6 at 0.3333 0.6667 0.0311
Ge ×6 at 0.0000 0.0000 0.1589
O ×18 at 0.7220 0.0654 0.0953
Volume 57.1 Å³ per formula unit, formation energy -12.95 eV per formula unit